Relaxed crystal structure (computed, ±0.7 kcal/mol per atom)

LiMo3O6
Space group R3m (No. 160), 30 atoms in the conventional cell
Cell: a = 2.827 Å, c = 46.786 Å
Li ×3; neighbours 6 O at 1.94–2.26 Å
Mo ×3; neighbours 6 O at 2.03 Å, 6 Mo at 2.83 Å
Mo ×3; neighbours 6 O at 2.02–2.08 Å, 6 Mo at 2.83 Å
Mo ×3; neighbours 4 O at 1.68–2.19 Å, 6 Mo at 2.83 Å
O ×3; neighbours 3 Mo at 2.03 Å
O ×3; neighbours 3 Mo at 2.03 Å
O ×3; neighbours 3 Mo at 2.02 Å
O ×3; neighbours 3 Mo at 2.08 Å, 3 Li at 2.26 Å
O ×3; neighbours 1 Mo at 1.68 Å
O ×3; neighbours 3 Li at 1.94 Å, 3 Mo at 2.19 Å
Volume 108.0 Å³ per formula unit, formation energy -406 kcal/mol